# Crystal structures (calculated, from a machine-learned potential, ±3 kJ/mol per atom)

### Fe2OF3
Space group C2/m (No. 12), 48 atoms in the conventional cell
Cell: a = 18.948 Å, b = 6.093 Å, c = 4.715 Å, β = 92.36 °
Fe ×8 at 0.3747 0.2439 0.0016; neighbours 2 O at 1.91 Å, 4 F at 2.00–2.05 Å
Fe ×2 at 0.0000 0.5000 0.5000; neighbours 2 O at 2.07 Å, 4 F at 2.09 Å
Fe ×4 at 0.2596 0.5000 0.5365; neighbours 1 O at 1.91 Å, 5 F at 2.08–2.11 Å
Fe ×2 at 0.0000 0.0000 0.5000; neighbours 6 F at 1.94–2.07 Å
O ×4 at 0.4206 0.0000 0.1862; neighbours 3 Fe at 1.91–2.07 Å
O ×4 at 0.1677 0.0000 0.1717; neighbours 3 Fe at 1.91–1.92 Å
F ×8 at 0.3012 0.2487 0.2939; neighbours 3 Fe at 2.00–2.09 Å
F ×8 at 0.0514 0.7527 0.2899; neighbours 3 Fe at 2.00–2.09 Å
F ×4 at 0.4253 0.5000 0.2068; neighbours 3 Fe at 1.94–2.05 Å
F ×4 at 0.1788 0.5000 0.2140; neighbours 3 Fe at 2.05–2.11 Å
Volume 68.0 Å³ per formula unit, formation energy -1286 kJ/mol

### Fe6O5F7
Space group P1 (No. 1), 18 atoms in the conventional cell
Cell: a = 5.549 Å, b = 5.554 Å, c = 7.068 Å, α = 73.48 °, β = 73.42 °, γ = 74.89 °
Fe ×1 at 0.6696 0.6991 0.8196; neighbours 3 O at 1.86–1.96 Å, 3 F at 2.04–2.18 Å
Fe ×1 at 0.3777 0.3295 0.6746; neighbours 4 O at 1.88–2.05 Å, 2 F at 2.13 Å
Fe ×1 at 0.6415 0.6481 0.3274; neighbours 3 O at 1.87–1.97 Å, 3 F at 2.05–2.16 Å
Fe ×1 at 0.3266 0.3296 0.1650; neighbours 2 O at 1.89 Å, 4 F at 2.01–2.04 Å
Fe ×1 at 0.9834 0.9978 0.5106; neighbours 1 O at 1.91 Å, 5 F at 1.95–2.09 Å
Fe ×1 at 0.9938 0.0045 0.9992; neighbours 2 O at 1.93 Å, 4 F at 1.98–2.07 Å
O ×1 at 0.2241 0.2253 0.9717; neighbours 3 Fe at 1.90–2.00 Å
O ×1 at 0.5805 0.5768 0.6242; neighbours 3 Fe at 1.89–1.97 Å
O ×1 at 0.7702 0.7725 0.0383; neighbours 3 Fe at 1.93–1.96 Å
O ×1 at 0.4219 0.4258 0.3658; neighbours 3 Fe at 1.87–2.05 Å
O ×1 at 0.6393 0.0362 0.6708; neighbours 3 Fe at 1.86–1.91 Å
F ×1 at 0.0447 0.6256 0.6725; neighbours 3 Fe at 2.04–2.13 Å
F ×1 at 0.3572 0.9685 0.3340; neighbours 3 Fe at 2.01–2.09 Å
F ×1 at 0.9020 0.8929 0.2989; neighbours 3 Fe at 1.95–2.16 Å
F ×1 at 0.1097 0.1005 0.7006; neighbours 3 Fe at 1.95–2.14 Å
F ×1 at 0.9641 0.3632 0.3305; neighbours 3 Fe at 2.01–2.06 Å
F ×1 at 0.3003 0.6975 0.9981; neighbours 3 Fe at 2.04–2.08 Å
F ×1 at 0.6933 0.3066 0.9983; neighbours 3 Fe at 2.03–2.18 Å
Volume 196.3 Å³ per formula unit, formation energy -3653 kJ/mol

### Fe10O9F11
Space group Amm2 (No. 38), 60 atoms in the conventional cell
Cell: a = 15.110 Å, b = 6.880 Å, c = 6.284 Å
Fe ×4 at 0.1986 0.0000 0.9945; neighbours 2 O at 1.86–1.88 Å, 4 F at 2.01–2.03 Å
Fe ×4 at 0.3998 0.0000 0.9986; neighbours 2 O at 1.87 Å, 4 F at 2.02 Å
Fe ×2 at 0.0000 0.0000 0.0283; neighbours 1 O at 1.87 Å, 5 F at 1.97–2.07 Å
Fe ×4 at 0.3026 0.0000 0.4990; neighbours 4 O at 1.95–1.99 Å, 2 F at 2.10 Å
Fe ×2 at 0.5000 0.0000 0.4982; neighbours 4 O at 1.97 Å, 2 F at 2.10 Å
Fe ×4 at 0.8928 0.0000 0.4884; neighbours 3 O at 1.89–1.93 Å, 3 F at 2.06–2.16 Å
O ×4 at 0.2024 0.0000 0.2937; neighbours 3 Fe at 1.88–1.99 Å
O ×4 at 0.4005 0.0000 0.2966; neighbours 3 Fe at 1.87–1.97 Å
O ×2 at 0.0000 0.0000 0.3254; neighbours 3 Fe at 1.87–1.92 Å
O ×4 at 0.2004 0.0000 0.6984; neighbours 3 Fe at 1.86–1.99 Å
O ×4 at 0.4004 0.0000 0.7001; neighbours 3 Fe at 1.88–1.97 Å
F ×8 at 0.2999 0.3050 0.4971; neighbours 3 Fe at 2.02–2.10 Å
F ×4 at 0.5000 0.3050 0.4983; neighbours 3 Fe at 2.02–2.10 Å
F ×8 at 0.8981 0.2993 0.5026; neighbours 3 Fe at 2.01–2.07 Å
F ×2 at 0.0000 0.0000 0.7148; neighbours 3 Fe at 1.97–2.16 Å
Volume 326.6 Å³ per formula unit, formation energy -6017 kJ/mol